## Relaxed crystal structure (computed, from a machine-learned potential, ±0.7 kcal/mol per atom)

Mg2In3MoS8
Space group R-3m (No. 166), 42 atoms in the conventional cell
Cell: a = 7.516 Å, c = 18.421 Å
Mg ×6 at 0.0000 0.0000 0.3747
In ×9 at 0.5000 0.0000 0.5000
Mo ×3 at 0.3333 0.6667 0.6667
S ×18 at 0.8203 0.6406 0.4156
S ×6 at 0.3333 0.6667 0.4239
Volume 300.4 Å³ per formula unit, formation energy -315 kcal/mol

## Relaxed crystal structures (±0.05 eV/atom)

### NaMg2In
Space group Fm-3m (No. 225), 16 atoms in the conventional cell
Cell: a = 7.126 Å
Na ×4 at 0.5000 0.0000 0.0000
Mg ×8 at 0.2500 0.7500 0.7500
In ×4 at 0.5000 0.0000 0.5000
Volume 90.4 Å³ per formula unit, formation energy -0.076 eV/atom

---

### Na7MgIn3P6O24
Space group P1 (No. 1), 123 atoms in the conventional cell
Cell: a = 8.969 Å, b = 8.971 Å, c = 21.654 Å, α = 89.79 °, β = 89.82 °, γ = 60.12 °
Na: neighbours 6 to 8 O at 2.32–3.05 Å
Mg: neighbours 6 O at 2.01–2.18 Å
In: neighbours 6 O at 2.03–2.20 Å
P: neighbours 4 O at 1.51–1.56 Å
O: neighbours 1 P at 1.51–1.56 Å, 0 to 1 Mg at 2.01–2.18 Å, 0 to 3 Na at 2.32–3.05 Å, 0 to 1 In at 2.03–2.20 Å
Volume 503.6 Å³ per formula unit, formation energy -2.525 eV/atom